CoFeO4 polymorphs (calculated, ±0.9 kcal/mol)

1) P2/m, 59.7 Å³ per formula unit, relative energy 9.5 kcal/mol; a = 4.666 Å, b = 2.812 Å, c = 4.848 Å, β = 110.1 °
   Fe (0.000, 0.000, 0.500): 6 O at 1.85–1.88 Å
   Co (0.000, 0.500, 0.000): 6 O at 1.88 Å
   O (0.219, 0.500, 0.737): 2 Fe at 1.88 Å, 1 Co at 1.89 Å
   O (0.213, 0.000, 0.241): 1 Fe at 1.85 Å, 2 Co at 1.88 Å

2) P2/c, 51.4 Å³ per formula unit, relative energy 0.0 kcal/mol; a = 4.134 Å, b = 5.263 Å, c = 4.729 Å, β = 90.2 °
   Fe (0.500, 0.852, 0.250): 6 O at 1.83–1.88 Å
   Co (0.000, 0.358, 0.250): 6 O at 1.85–1.88 Å
   O (0.739, 0.112, 0.424): 2 Fe at 1.84–1.88 Å, 1 Co at 1.88 Å
   O (0.758, 0.612, 0.419): 1 Fe at 1.83 Å, 2 Co at 1.85 Å

---

CoFeP2O8 polymorphs (±7 meV/atom)

a) R3, 138.2 Å³ per formula unit, energy above the lowest 39 meV/atom; a = 8.509 Å, c = 19.836 Å
   Fe: 6 O at 1.89–2.08 Å
   Co: 6 O at 1.88–2.07 Å
   P: 4 O at 1.50–1.56 Å
   O: 1 P at 1.50–1.56 Å, 0 to 1 Fe at 1.89–2.08 Å, 0 to 2 Co at 1.88–2.07 Å
b) P2_1/m, 133.1 Å³ per formula unit, energy above the lowest 0 meV/atom; a = 4.771 Å, b = 5.769 Å, c = 9.672 Å, β = 91.0 °
   Fe: 6 O at 1.91–2.10 Å
   Co: 6 O at 1.84–2.11 Å
   P: 4 O at 1.50–1.56 Å
   O: 1 P at 1.50–1.56 Å, 0 to 1 Fe at 1.91–2.10 Å, 0 to 1 Co at 1.84–2.11 Å

---

Relaxed crystal structures (±0.05 eV per atom)

FeCoGe
Space group P6_3/mmc (No. 194), 6 atoms in the conventional cell
Cell: a = 4.069 Å, c = 5.039 Å
Fe ×2 at 0.0000 0.0000 0.5000; neighbours 2 Fe at 2.52 Å, 6 Ge at 2.67 Å, 6 Co at 2.67 Å
Co ×2 at 0.6667 0.3333 0.2500; neighbours 5 Ge at 2.35–2.52 Å, 6 Fe at 2.67 Å, 6 Co at 3.44 Å
Ge ×2 at 0.6667 0.3333 0.7500; neighbours 5 Co at 2.35–2.52 Å, 6 Fe at 2.67 Å
Volume 36.1 Å³ per formula unit, formation energy -0.40 eV per formula unit

FeCo2Ge
Space group Fm-3m (No. 225), 16 atoms in the conventional cell
Cell: a = 5.721 Å
Fe ×4 at 0.5000 0.5000 0.5000; neighbours 8 Co at 2.48 Å, 6 Ge at 2.86 Å
Co ×8 at 0.2500 0.2500 0.2500; neighbours 4 Ge at 2.48 Å, 4 Fe at 2.48 Å, 6 Co at 2.86 Å
Ge ×4 at 0.0000 0.0000 0.0000; neighbours 8 Co at 2.48 Å, 6 Fe at 2.86 Å
Volume 46.8 Å³ per formula unit, formation energy -0.84 eV per formula unit

Fe3Co3Ge2
Space group R3m (No. 160), 24 atoms in the conventional cell
Cell: a = 4.040 Å, c = 19.798 Å
Fe ×3 at 0.3333 0.6667 0.7900; neighbours 4 Co at 2.43 Å, 4 Ge at 2.47–2.50 Å, 6 Fe at 2.85–2.89 Å
Fe ×3 at 0.0000 0.0000 0.8760; neighbours 4 Ge at 2.43–2.47 Å, 7 Co at 2.44–2.87 Å, 3 Fe at 2.89 Å
Fe ×3 at 0.6667 0.3333 0.7076; neighbours 4 Ge at 2.48–2.53 Å, 7 Co at 2.50–2.83 Å, 3 Fe at 2.85 Å
Co ×3 at 0.3333 0.6667 0.9130; neighbours 5 Fe at 2.43–2.53 Å, 3 Co at 2.51 Å, 6 Ge at 2.79–2.88 Å
Co ×3 at 0.0000 0.0000 0.7530; neighbours 7 Fe at 2.44–2.50 Å, 1 Co at 2.50 Å, 6 Ge at 2.84–2.91 Å
Co ×3 at 0.6667 0.3333 0.9600; neighbours 4 Ge at 2.45–2.47 Å, 4 Co at 2.50 Å, 6 Fe at 2.83–2.87 Å
Ge ×3 at 0.0000 0.0000 0.9985; neighbours 5 Fe at 2.43–2.48 Å, 9 Co at 2.45–2.91 Å
Ge ×3 at 0.6667 0.3333 0.8352; neighbours 7 Fe at 2.47–2.53 Å, 7 Co at 2.47–2.84 Å
Volume 93.3 Å³ per formula unit, formation energy -0.26 eV per formula unit

TiFeCoGe
Space group F-43m (No. 216), 16 atoms in the conventional cell
Cell: a = 5.810 Å
Ti ×4 at 0.5000 0.0000 0.0000; neighbours 4 Co at 2.52 Å, 4 Fe at 2.52 Å, 6 Ge at 2.91 Å
Fe ×4 at 0.2500 0.2500 0.7500; neighbours 4 Ge at 2.52 Å, 4 Ti at 2.52 Å, 6 Co at 2.91 Å
Co ×4 at 0.7500 0.2500 0.7500; neighbours 4 Ti at 2.52 Å, 4 Ge at 2.52 Å, 6 Fe at 2.91 Å
Ge ×4 at 0.5000 0.0000 0.5000; neighbours 4 Fe at 2.52 Å, 4 Co at 2.52 Å, 6 Ti at 2.91 Å
Volume 49.0 Å³ per formula unit, formation energy -1.87 eV per formula unit

VFeCoGe
Space group F-43m (No. 216), 16 atoms in the conventional cell
Cell: a = 5.747 Å
V ×4 at 0.2500 0.7500 0.7500; neighbours 4 Co at 2.49 Å, 4 Fe at 2.49 Å, 6 Ge at 2.87 Å
Fe ×4 at 0.0000 0.0000 0.5000; neighbours 4 V at 2.49 Å, 4 Ge at 2.49 Å, 6 Co at 2.87 Å
Co ×4 at 0.5000 0.0000 0.5000; neighbours 4 Ge at 2.49 Å, 4 V at 2.49 Å, 6 Fe at 2.87 Å
Ge ×4 at 0.2500 0.2500 0.7500; neighbours 4 Co at 2.49 Å, 4 Fe at 2.49 Å, 6 V at 2.87 Å
Volume 47.5 Å³ per formula unit, formation energy -0.95 eV per formula unit

Co3Fe2H4Se6O20
Space group P-1 (No. 2), 35 atoms in the conventional cell
Cell: a = 6.467 Å, b = 7.994 Å, c = 8.568 Å, α = 86.09 °, β = 80.53 °, γ = 76.28 °
Fe ×2 at 0.1444 0.3980 0.1218; neighbours 6 O at 1.93–2.06 Å
Co ×2 at 0.3216 0.6821 0.2672; neighbours 6 O at 2.04–2.16 Å
Co ×1 at 0.5000 0.0000 0.0000; neighbours 6 O at 2.03–2.14 Å
H ×2 at 0.1382 0.6451 0.5605; neighbours 1 O at 0.98 Å
H ×2 at 0.3186 0.4755 0.5457; neighbours 1 O at 0.98 Å
Se ×2 at 0.2507 0.0753 0.3768; neighbours 3 O at 1.66–1.73 Å
Se ×2 at 0.6760 0.2934 0.1378; neighbours 3 O at 1.69–1.73 Å
Se ×2 at 0.1905 0.2127 0.7723; neighbours 3 O at 1.67–1.74 Å
O ×2 at 0.2765 0.5913 0.4995; neighbours 2 H at 0.98 Å, 1 Co at 2.07 Å
O ×2 at 0.0308 0.6207 0.2381; neighbours 1 Se at 1.72 Å, 1 Fe at 2.02 Å, 1 Co at 2.11 Å
O ×2 at 0.4658 0.0567 0.2315; neighbours 1 Se at 1.69 Å, 1 Co at 2.03 Å
O ×2 at 0.2298 0.2046 0.9692; neighbours 1 Se at 1.74 Å, 1 Fe at 2.01 Å, 1 Co at 2.13 Å
O ×2 at 0.0797 0.2523 0.3038; neighbours 1 Se at 1.73 Å, 1 Fe at 1.93 Å
O ×2 at 0.8343 0.4385 0.0739; neighbours 1 Se at 1.73 Å, 2 Fe at 2.06 Å
O ×2 at 0.1408 0.9146 0.3463; neighbours 1 Se at 1.66 Å, 1 Co at 2.04 Å
O ×2 at 0.3849 0.3054 0.6809; neighbours 1 Se at 1.67 Å, 1 Co at 2.05 Å
O ×2 at 0.3290 0.7987 0.0325; neighbours 1 Se at 1.69 Å, 2 Co at 2.14–2.16 Å
O ×2 at 0.4266 0.4331 0.1657; neighbours 1 Se at 1.72 Å, 1 Fe at 2.01 Å, 1 Co at 2.14 Å
Volume 424.3 Å³ per formula unit, formation energy -40.83 eV per formula unit

---

Li3CoFe3O8 polymorphs (±10 kJ/mol)

1) R-3m, 139.7 Å³ per formula unit, energy above the lowest 0.0 kJ/mol
   Li: 6 O at 2.11 Å
   Fe: 6 O at 2.00–2.02 Å
   Co: 6 O at 1.89 Å
   O: 0 to 1 Co at 1.89 Å, 2 to 3 Fe at 2.00–2.02 Å, 2 to 3 Li at 2.11 Å

2) Cm, 136.4 Å³ per formula unit, energy above the lowest 10.2 kJ/mol
   Li: 6 O at 2.05–2.17 Å
   Fe: 6 O at 1.84–2.05 Å
   Co: 6 O at 1.90–1.96 Å
   O: 2 to 3 Fe at 1.84–2.05 Å, 0 to 1 Co at 1.90–1.96 Å, 2 to 3 Li at 2.05–2.17 Å

---

MgCo5Fe3O16 polymorphs (±16 kJ/mol)

a) Cm, 234.1 Å³ per formula unit, energy above the lowest 5.7 kJ/mol; a = 9.689 Å, b = 5.614 Å, c = 8.606 Å, β = 90.2 °
   Mg: 4 O at 1.88–1.91 Å
   Fe: 6 O at 1.81–1.92 Å
   Co: 6 O at 1.85–1.92 Å
   O: 0 to 2 Fe at 1.81–1.92 Å, 1 to 3 Co at 1.85–1.92 Å, 0 to 1 Mg at 1.88–1.91 Å
b) Cm, 233.6 Å³ per formula unit, energy above the lowest 0.0 kJ/mol; a = 9.680 Å, b = 5.611 Å, c = 8.603 Å, β = 90.4 °
   Mg: 4 O at 1.88–1.92 Å
   Fe: 6 O at 1.82–1.93 Å
   Co: 6 O at 1.83–1.91 Å
   O: 0 to 2 Fe at 1.82–1.93 Å, 1 to 3 Co at 1.83–1.91 Å, 0 to 1 Mg at 1.88–1.92 Å
c) Cm, 239.6 Å³ per formula unit, energy above the lowest 168.4 kJ/mol; a = 9.616 Å, b = 5.558 Å, c = 8.967 Å, β = 90.4 °
   Mg: 4 O at 1.80–1.92 Å
   Fe: 6 O at 1.82–1.95 Å
   Co: 6 O at 1.84–1.99 Å
   O: 0 to 2 Fe at 1.82–1.95 Å, 1 to 3 Co at 1.84–1.99 Å, 0 to 1 Mg at 1.80–1.92 Å

---

MgCo3FeO8 polymorphs (±2 kcal/mol)

A) C2/m, 129.5 Å³ per formula unit, relative energy 4.5 kcal/mol; a = 9.621 Å, b = 5.574 Å, c = 5.876 Å, β = 124.7 °
   Mg (0.000, 0.000, 0.500): 6 O at 2.07–2.14 Å
   Fe (0.000, 0.000, 0.000): 6 O at 1.85–1.88 Å
   Co (0.500, 0.000, 0.000): 6 O at 1.91–1.93 Å
   Co (0.250, 0.750, 0.000): 6 O at 1.88 Å
   O (0.012, 0.756, 0.791): 1 Fe at 1.88 Å, 2 Co at 1.89–1.93 Å, 1 Mg at 2.14 Å
   O (0.266, 0.500, 0.802): 1 Fe at 1.85 Å, 2 Co at 1.88 Å
   O (0.759, 0.500, 0.795): 3 Co at 1.88–1.91 Å, 1 Mg at 2.07 Å
B) R-3m, 134.1 Å³ per formula unit, relative energy 0.0 kcal/mol; a = 5.664 Å, c = 14.481 Å
   Mg (0.000, 0.000, 0.500): 6 O at 2.08 Å
   Fe (0.333, 0.667, 0.667): 6 O at 2.00 Å
   Co (0.167, 0.833, 0.333): 6 O at 1.87 Å
   O (0.315, 0.157, 0.404): 2 Co at 1.89 Å, 1 Fe at 2.00 Å, 1 Mg at 2.08 Å
   O (0.333, 0.667, 0.397): 3 Co at 1.87 Å

---

Li2Co3FeO8 polymorphs (±9 kJ/mol)

a) P4_332, 125.9 Å³ per formula unit, energy above the lowest 0.0 kJ/mol; a = 7.957 Å
   Li (0.754, 0.246, 0.746): 4 O at 1.89–1.91 Å
   Fe (0.875, 0.375, 0.125): 6 O at 1.87 Å
   Co (0.627, 0.377, 0.375): 6 O at 1.89–1.91 Å
   O (0.640, 0.366, 0.137): 1 Fe at 1.87 Å, 2 Co at 1.90 Å, 1 Li at 1.91 Å
   O (0.141, 0.359, 0.641): 1 Li at 1.89 Å, 3 Co at 1.89 Å

b) R3m, 128.1 Å³ per formula unit, energy above the lowest 68.7 kJ/mol; a = 5.645 Å, c = 13.923 Å
   Li (0.333, 0.667, 0.789): 4 O at 1.90–1.97 Å
   Li (0.667, 0.333, 0.832): 6 O at 1.99–2.01 Å
   Fe (0.000, 0.000, 0.882): 4 O at 1.85–1.95 Å
   Co (0.830, 0.660, 0.669): 6 O at 1.82–1.95 Å
   O (0.333, 0.667, 0.930): 3 Co at 1.88 Å, 1 Li at 1.97 Å
   O (0.513, 0.487, 0.736): 2 Co at 1.82 Å, 2 Li at 1.90–2.01 Å
   O (0.821, 0.642, 0.925): 1 Fe at 1.85 Å, 2 Co at 1.92 Å, 1 Li at 1.99 Å
   O (0.000, 0.000, 0.741): 3 Co at 1.95 Å, 1 Fe at 1.95 Å

c) P6_3mc, 125.8 Å³ per formula unit, energy above the lowest 61.2 kJ/mol; a = 5.611 Å, c = 9.228 Å
   Li (0.667, 0.333, 0.395): 4 O at 1.89–1.96 Å
   Li (0.000, 0.000, 0.498): 4 O at 1.72–1.85 Å
   Fe (0.667, 0.333, 0.994): 6 O at 1.96–2.08 Å
   Co (0.831, 0.661, 0.714): 6 O at 1.87–1.90 Å
   O (0.839, 0.677, 0.104): 1 Li at 1.85 Å, 2 Co at 1.90 Å, 1 Fe at 1.96 Å
   O (0.518, 0.482, 0.831): 2 Co at 1.87 Å, 1 Li at 1.89 Å, 1 Fe at 2.08 Å
   O (0.667, 0.333, 0.607): 3 Co at 1.87 Å, 1 Li at 1.96 Å
   O (0.000, 0.000, 0.811): 1 Li at 1.72 Å, 3 Co at 1.87 Å

---

Relaxed crystal structures (±3 kJ/mol per atom)

Li2Co9FeO20
Space group P-1 (No. 2), 32 atoms in the conventional cell
Cell: a = 4.833 Å, b = 7.385 Å, c = 9.465 Å, α = 96.47 °, β = 94.64 °, γ = 109.09 °
Li ×2; neighbours 6 O at 2.06–2.14 Å
Fe ×1; neighbours 6 O at 1.86–1.88 Å
Co ×2; neighbours 6 O at 1.85–1.88 Å
Co ×2; neighbours 6 O at 1.86–1.89 Å
Co ×2; neighbours 6 O at 1.85–1.90 Å
Co ×2; neighbours 6 O at 1.86–1.89 Å
Co ×1; neighbours 6 O at 1.86 Å
O ×2; neighbours 3 Co at 1.85–1.87 Å
O ×2; neighbours 1 Fe at 1.86 Å, 2 Co at 1.87 Å
O ×2; neighbours 3 Co at 1.87 Å, 1 Li at 2.06 Å
O ×2; neighbours 2 Co at 1.86–1.88 Å, 1 Fe at 1.87 Å
O ×2; neighbours 1 Fe at 1.88 Å, 2 Co at 1.88 Å, 1 Li at 2.13 Å
O ×2; neighbours 3 Co at 1.86–1.89 Å, 1 Li at 2.08 Å
O ×2; neighbours 3 Co at 1.85–1.87 Å
O ×2; neighbours 3 Co at 1.87–1.89 Å, 1 Li at 2.12 Å
O ×2; neighbours 3 Co at 1.86–1.90 Å, 1 Li at 2.14 Å
O ×2; neighbours 3 Co at 1.87 Å, 1 Li at 2.08 Å
Volume 314.7 Å³ per formula unit, formation energy -3606 kJ/mol

Li3CoFe2O6
Space group C2/m (No. 12), 24 atoms in the conventional cell
Cell: a = 12.680 Å, b = 2.887 Å, c = 5.806 Å, β = 104.02 °
Li ×4; neighbours 6 O at 2.02–2.24 Å
Li ×2; neighbours 6 O at 2.09–2.16 Å
Fe ×4; neighbours 6 O at 2.00–2.03 Å
Co ×2; neighbours 6 O at 1.94 Å
O ×4; neighbours 2 Co at 1.94 Å, 1 Fe at 2.01 Å, 3 Li at 2.02–2.16 Å
O ×4; neighbours 1 Co at 1.94 Å, 2 Fe at 2.00 Å, 3 Li at 2.07–2.24 Å
O ×4; neighbours 3 Fe at 2.02 Å, 3 Li at 2.09–2.11 Å
Volume 103.1 Å³ per formula unit, formation energy -2177 kJ/mol

Li5Co2Fe3O10
Space group P-1 (No. 2), 20 atoms in the conventional cell
Cell: a = 4.952 Å, b = 5.709 Å, c = 6.529 Å, α = 102.94 °, β = 98.17 °, γ = 107.32 °
Li ×2; neighbours 6 O at 1.98–2.24 Å
Li ×2; neighbours 6 O at 1.96–2.31 Å
Li ×1; neighbours 6 O at 2.03–2.11 Å
Fe ×1; neighbours 6 O at 2.02–2.04 Å
Fe ×2; neighbours 6 O at 1.91–2.13 Å
Co ×2; neighbours 6 O at 1.91–2.02 Å
O ×2; neighbours 2 Fe at 1.98–2.02 Å, 1 Co at 2.02 Å, 3 Li at 2.03–2.06 Å
O ×2; neighbours 1 Co at 1.94 Å, 3 Fe at 2.04–2.13 Å, 2 Li at 2.08–2.16 Å
O ×2; neighbours 1 Co at 1.91 Å, 1 Fe at 1.91 Å, 4 Li at 1.96–2.21 Å
O ×2; neighbours 1 Co at 1.92 Å, 2 Fe at 1.95–2.05 Å, 3 Li at 1.98–2.31 Å
O ×2; neighbours 2 Co at 1.92–1.94 Å, 3 Li at 1.99–2.24 Å, 1 Fe at 2.04 Å
Volume 167.4 Å³ per formula unit, formation energy -3521 kJ/mol

Li2Co7Fe3O20
Space group P2/m (No. 10), 32 atoms in the conventional cell
Cell: a = 5.675 Å, b = 2.810 Å, c = 19.527 Å, β = 97.79 °
Li ×1; neighbours 6 O at 2.07–2.12 Å
Li ×1; neighbours 6 O at 2.06–2.10 Å
Fe ×2; neighbours 6 O at 1.83–1.88 Å
Fe ×1; neighbours 6 O at 1.85–1.90 Å
Co ×2; neighbours 6 O at 1.84–1.89 Å
Co ×1; neighbours 6 O at 1.87–1.89 Å
Co ×2; neighbours 6 O at 1.86–1.89 Å
Co ×2; neighbours 6 O at 1.88–1.90 Å
O ×2; neighbours 3 Co at 1.85–1.87 Å
O ×2; neighbours 3 Co at 1.89 Å, 2 Li at 2.12 Å
O ×2; neighbours 3 Co at 1.87–1.89 Å, 1 Li at 2.07 Å
O ×2; neighbours 1 Fe at 1.83 Å, 2 Co at 1.89 Å
O ×2; neighbours 3 Co at 1.84–1.86 Å
O ×2; neighbours 2 Fe at 1.88 Å, 1 Co at 1.89 Å
O ×2; neighbours 1 Co at 1.88 Å, 2 Fe at 1.88 Å
O ×2; neighbours 1 Fe at 1.88 Å, 2 Co at 1.89 Å, 1 Li at 2.06 Å
O ×2; neighbours 1 Fe at 1.85 Å, 2 Co at 1.88 Å
O ×2; neighbours 1 Co at 1.90 Å, 2 Fe at 1.90 Å, 2 Li at 2.10 Å
Volume 308.5 Å³ per formula unit, formation energy -3737 kJ/mol

Li5Co2Fe3O10
Space group P-1 (No. 2), 20 atoms in the conventional cell
Cell: a = 4.977 Å, b = 4.998 Å, c = 7.594 Å, α = 71.47 °, β = 71.51 °, γ = 80.00 °
Li ×2; neighbours 6 O at 1.98–2.23 Å
Li ×2; neighbours 6 O at 1.95–2.43 Å
Li ×1; neighbours 6 O at 2.03–2.14 Å
Fe ×1; neighbours 6 O at 1.98–2.05 Å
Fe ×2; neighbours 6 O at 1.90–2.14 Å
Co ×2; neighbours 6 O at 1.88–2.04 Å
O ×2; neighbours 3 Fe at 2.02–2.14 Å, 1 Co at 2.04 Å, 2 Li at 2.07–2.23 Å
O ×2; neighbours 1 Co at 1.98 Å, 3 Fe at 2.02–2.07 Å, 2 Li at 2.14–2.43 Å
O ×2; neighbours 2 Co at 1.88 Å, 4 Li at 1.98–2.16 Å
O ×2; neighbours 2 Fe at 1.96–1.98 Å, 1 Co at 1.97 Å, 3 Li at 2.08–2.14 Å
O ×2; neighbours 1 Fe at 1.90 Å, 1 Co at 1.91 Å, 4 Li at 1.95–2.15 Å
Volume 169.3 Å³ per formula unit, formation energy -3533 kJ/mol

Li2CoFe3O8
Space group P2_13 (No. 198), 56 atoms in the conventional cell
Cell: a = 8.079 Å
Li ×4; neighbours 6 O at 2.06 Å
Li ×4; neighbours 4 O at 1.92 Å
Fe ×12; neighbours 6 O at 1.84–1.94 Å
Co ×4; neighbours 4 O at 1.91–1.94 Å
O ×12; neighbours 2 Fe at 1.84 Å, 2 Li at 1.93–2.07 Å
O ×4; neighbours 3 Fe at 1.91 Å, 1 Li at 1.92 Å
O ×12; neighbours 2 Fe at 1.87–1.91 Å, 1 Co at 1.91 Å, 1 Li at 2.06 Å
O ×4; neighbours 1 Co at 1.94 Å, 3 Fe at 1.94 Å
Volume 131.8 Å³ per formula unit, formation energy -2114 kJ/mol
Same arrangement of atoms: Li2CuFe3O8, Li2ZnMn3O8, Li2MnTi3O8, Li2CoTi3O8